Polymorphs of Ba2MgYFe3O8 (computed, ±10 kJ/mol)

1) Pmm2, 218.7 Å³ per formula unit, energy above the lowest 211.4 kJ/mol; a = 3.549 Å, b = 4.111 Å, c = 14.989 Å
   Ba: 8 to 10 O at 2.66–3.12 Å
   Y: 6 O at 2.17–2.47 Å
   Mg: 4 O at 2.12–2.17 Å
   Fe: 3 to 5 O at 1.80–2.08 Å
   O: 0 to 2 Mg at 2.12–2.17 Å, 0 to 2 Y at 2.17–2.47 Å, 0 to 2 Fe at 1.80–2.08 Å, 0 to 4 Ba at 2.66–3.12 Å

2) I4mm, 194.8 Å³ per formula unit, energy above the lowest 0.0 kJ/mol; a = 3.918 Å, c = 25.383 Å
   Ba: 12 O at 2.77–3.43 Å
   Y: 8 O at 2.41 Å
   Mg: 5 O at 1.97–2.04 Å
   Fe: 5 O at 1.90–2.22 Å
   O: 1 to 2 Fe at 1.90–2.22 Å, 0 to 2 Y at 2.41 Å, 2 to 4 Ba at 2.77–3.43 Å, 0 to 2 Mg at 1.97–2.04 Å

3) Cm, 203.1 Å³ per formula unit, energy above the lowest 121.5 kJ/mol; a = 27.214 Å, b = 4.142 Å, c = 3.606 Å, β = 91.5 °
   Ba: 9 to 10 O at 2.65–3.36 Å
   Y: 6 O at 2.19–2.36 Å
   Mg: 5 O at 2.03–2.42 Å
   Fe: 4 to 5 O at 1.88–2.20 Å
   O: 0 to 2 Fe at 1.88–2.20 Å, 0 to 2 Y at 2.19–2.36 Å, 0 to 2 Mg at 2.03–2.42 Å, 0 to 4 Ba at 2.65–3.36 Å

4) P4/mmm, 199.4 Å³ per formula unit, energy above the lowest 462.4 kJ/mol; a = 3.944 Å, c = 12.820 Å
   Ba: 8 O at 2.72–2.80 Å
   Y: 8 O at 2.36 Å
   Mg: 8 O at 2.36 Å
   Fe: 5 to 6 O at 1.84–2.27 Å
   O: 2 Fe at 1.84–2.27 Å, 0 to 2 Y at 2.36 Å, 0 to 2 Mg at 2.36 Å, 0 to 4 Ba at 2.72–2.80 Å

* * *

Polymorphs of Ba2MgYRuO6 (±1.7 kcal/mol)

a) P1, 164.8 Å³ per formula unit, energy above the lowest 0.0 kcal/mol
   Ba: 9 to 10 O at 2.50–3.33 Å
   Y: 6 O at 2.16–2.44 Å
   Mg: 4 O at 1.91–2.00 Å
   Ru: 5 O at 1.91–2.27 Å
   O: 0 to 1 Mg at 1.91–2.00 Å, 1 Y at 2.16–2.44 Å, 2 to 4 Ba at 2.50–3.33 Å, 0 to 1 Ru at 1.91–2.27 Å
b) Cm, 159.2 Å³ per formula unit, energy above the lowest 15.3 kcal/mol
   Ba: 10 O at 2.49–3.30 Å
   Y: 5 O at 2.10–2.29 Å
   Mg: 5 O at 1.95–2.24 Å
   Ru: 6 O at 2.05–2.18 Å
   O: 1 Ru at 2.05–2.18 Å, 0 to 1 Mg at 1.95–2.24 Å, 3 to 4 Ba at 2.49–3.30 Å, 0 to 1 Y at 2.10–2.29 Å
c) Immm, 159.4 Å³ per formula unit, energy above the lowest 11.0 kcal/mol
   Ba: 12 O at 2.81–3.44 Å
   Y: 6 O at 2.15–2.40 Å
   Mg: 4 O at 1.98 Å
   Ru: 6 O at 2.04–2.15 Å
   O: 0 to 1 Mg at 1.98 Å, 1 Ru at 2.04–2.15 Å, 1 Y at 2.15–2.40 Å, 4 Ba at 2.81–3.44 Å

* * *

Polymorphs of Ba2MgZrTiO6

1) R3m, 178.4 Å³ per formula unit, energy above the lowest 13.2 kcal/mol
   Ba: 9 O at 2.78–3.09 Å
   Ba: 9 O at 2.78–3.10 Å
   Mg: 3 O at 1.89 Å
   Zr: 6 O at 2.02–2.21 Å
   Ti: 3 O at 1.84 Å
   O: 1 Mg at 1.89 Å, 1 Zr at 2.02 Å, 3 Ba at 2.78–3.10 Å
   O: 1 Ti at 1.84 Å, 1 Zr at 2.21 Å, 3 Ba at 2.78–3.09 Å

2) R3m, 152.4 Å³ per formula unit, energy above the lowest 0.0 kcal/mol
   Ba: 9 O at 2.74–2.89 Å
   Ba: 9 O at 2.70–2.91 Å
   Mg: 6 O at 2.09–2.21 Å
   Zr: 6 O at 2.11–2.16 Å
   Ti: 6 O at 2.07–2.11 Å
   O: 1 Mg at 2.09 Å, 1 Ti at 2.11 Å, 1 Zr at 2.16 Å, 3 Ba at 2.70–2.89 Å
   O: 1 Ti at 2.07 Å, 1 Zr at 2.11 Å, 1 Mg at 2.21 Å, 3 Ba at 2.74–2.91 Å

3) Immm, 158.7 Å³ per formula unit, energy above the lowest 54.5 kcal/mol
   Ba: 12 O at 2.80–3.46 Å
   Mg: 4 O at 1.98 Å
   Zr: 6 O at 2.07–2.17 Å
   Ti: 6 O at 2.08–2.44 Å
   O: 1 Zr at 2.17 Å, 1 Ti at 2.44 Å, 4 Ba at 2.96–3.01 Å
   O: 1 Mg at 1.98 Å, 1 Zr at 2.07 Å, 1 Ti at 2.08 Å, 4 Ba at 2.80–3.46 Å